Polymorphs of TiCu2Al (computed, ±3 kJ/mol)

a) Fm-3m, 54.1 Å³ per formula unit, relative energy 0.0 kJ/mol
   Ti: 8 Cu at 2.60 Å, 6 Al at 3.00 Å
   Al: 8 Cu at 2.60 Å, 6 Ti at 3.00 Å
   Cu: 4 Ti at 2.60 Å, 4 Al at 2.60 Å, 6 Cu at 3.00 Å
b) P4/mmm, 54.7 Å³ per formula unit, relative energy 49.9 kJ/mol
   Ti: 8 Cu at 2.71 Å, 4 Ti at 2.87 Å, 2 Al at 3.31 Å
   Al: 8 Cu at 2.54 Å, 4 Al at 2.87 Å, 2 Ti at 3.31 Å
   Cu: 4 Al at 2.54 Å, 4 Ti at 2.71 Å, 5 Cu at 2.87–3.05 Å

* * *

Polymorphs of BaMg30TiO32 (±7 meV/atom)

a) Pmmm, 620.3 Å³ per formula unit, relative energy 4 meV/atom; a = 8.503 Å, b = 8.521 Å, c = 8.560 Å
   Ba: 6 O at 2.32–2.38 Å
   Mg: 6 O at 1.88–2.21 Å
   Ti: 6 O at 1.96–2.23 Å
   O: 4 to 6 Mg at 1.88–2.21 Å, 0 to 1 Ti at 1.96–2.23 Å, 0 to 1 Ba at 2.32–2.38 Å

b) P4/mmm, 618.9 Å³ per formula unit, relative energy 0 meV/atom; a = 8.516 Å, c = 8.534 Å
   Ba: 6 O at 2.37 Å
   Mg: 6 O at 1.89–2.21 Å
   Ti: 6 O at 2.12–2.22 Å
   O: 5 to 6 Mg at 1.89–2.21 Å, 0 to 1 Ti at 2.12–2.22 Å, 0 to 1 Ba at 2.37 Å

* * *

Polymorphs of Ba4Ti11O26

1) P1, 525.7 Å³ per formula unit, relative energy 0 meV/atom; a = 7.772 Å, b = 7.772 Å, c = 9.884 Å, α = 66.9 °, β = 76.4 °, γ = 75.7 °
   Ba: 11 O at 2.63–3.32 Å
   Ti: 6 O at 1.69–2.42 Å
   O: 1 to 4 Ti at 1.69–2.42 Å, 0 to 4 Ba at 2.63–3.32 Å

2) C2/m, 525.5 Å³ per formula unit, relative energy 6 meV/atom; a = 18.182 Å, b = 7.777 Å, c = 16.347 Å, β = 114.6 °
   Ba: 11 O at 2.64–3.30 Å
   Ti: 6 O at 1.69–2.41 Å
   O: 1 to 4 Ti at 1.69–2.41 Å, 0 to 4 Ba at 2.64–3.30 Å

3) P1, 528.9 Å³ per formula unit, relative energy 11 meV/atom; a = 7.762 Å, b = 7.817 Å, c = 9.883 Å, α = 91.7 °, β = 113.1 °, γ = 104.3 °
   Ba: 11 O at 2.60–3.25 Å
   Ti: 6 O at 1.68–2.25 Å, 0 to 1 Ti at 2.90 Å
   O: 1 to 4 Ti at 1.68–2.25 Å, 0 to 4 Ba at 2.60–3.25 Å

* * *

Crystal structure (±3 kJ/mol per atom)

Ba3MgTi2O7
Space group Pmm2 (No. 25), 13 atoms in the conventional cell
Cell: a = 3.955 Å, b = 3.985 Å, c = 12.295 Å
Ba ×1 at 0.5000 0.0000 0.3402; neighbours 10 O at 2.81–2.98 Å
Ba ×1 at 0.5000 0.0000 0.0182; neighbours 12 O at 2.78–2.96 Å
Ba ×1 at 0.5000 0.0000 0.6855; neighbours 6 O at 2.74–2.83 Å
Mg ×1 at 0.0000 0.5000 0.5033; neighbours 3 O at 2.00 Å
Ti ×1 at 0.0000 0.5000 0.1856; neighbours 6 O at 1.89–2.15 Å
Ti ×1 at 0.0000 0.5000 0.8604; neighbours 5 O at 1.85–2.01 Å
O ×1 at 0.0000 0.5000 0.3394; neighbours 1 Ti at 1.89 Å, 1 Mg at 2.02 Å, 4 Ba at 2.81 Å
O ×1 at 0.5000 0.5000 0.1784; neighbours 2 Ti at 1.98 Å, 4 Ba at 2.80 Å
O ×1 at 0.0000 0.0000 0.8391; neighbours 2 Ti at 2.01 Å, 4 Ba at 2.74–2.96 Å
O ×1 at 0.5000 0.5000 0.8401; neighbours 2 Ti at 1.99 Å, 4 Ba at 2.75–2.96 Å
O ×1 at 0.0000 0.0000 0.1767; neighbours 2 Ti at 2.00 Å, 4 Ba at 2.78–2.82 Å
O ×1 at 0.0000 0.5000 0.0109; neighbours 2 Ti at 1.85–2.15 Å, 4 Ba at 2.81 Å
O ×1 at 0.0000 0.0000 0.5212; neighbours 2 Mg at 2.00 Å, 4 Ba at 2.83–2.98 Å
Volume 193.8 Å³ per formula unit, formation energy -3796 kJ/mol